Crystal structures (computed, ±5 kJ/mol per atom)

LaBiV2O8
Space group I-4m2 (No. 119), 24 atoms in the conventional cell
Cell: a = 7.364 Å, c = 6.462 Å
La ×2; neighbours 8 O at 2.43–2.53 Å
V ×2; neighbours 4 O at 1.72 Å
V ×2; neighbours 4 O at 1.71 Å
Bi ×2; neighbours 8 O at 2.41–2.49 Å
O ×8; neighbours 1 V at 1.72 Å, 1 Bi at 2.41 Å, 1 La at 2.53 Å
O ×8; neighbours 1 V at 1.71 Å, 1 La at 2.43 Å, 1 Bi at 2.49 Å
Volume 175.2 Å³ per formula unit, formation energy -2962 kJ/mol

ZnLa2BiO6
Space group R-3 (No. 148), 30 atoms in the conventional cell
Cell: a = 5.916 Å, c = 13.815 Å
La ×6; neighbours 9 O at 2.37–3.11 Å
Zn ×3; neighbours 6 O at 2.09 Å
Bi ×3; neighbours 6 O at 2.20 Å
O ×18; neighbours 1 Zn at 2.09 Å, 1 Bi at 2.20 Å, 3 La at 2.37–3.11 Å
Volume 139.6 Å³ per formula unit, formation energy -2345 kJ/mol

La4Bi2S9
Space group Pnma (No. 62), 60 atoms in the conventional cell
Cell: a = 28.390 Å, b = 4.007 Å, c = 12.829 Å
La ×4; neighbours 7 S at 2.81–3.07 Å
La ×4; neighbours 8 S at 2.87–3.20 Å
La ×4; neighbours 8 S at 2.94–3.43 Å
La ×4; neighbours 8 S at 2.93–3.08 Å
Bi ×4; neighbours 7 S at 2.68–3.05 Å
Bi ×4; neighbours 6 S at 2.67–3.05 Å
S ×4; neighbours 4 La at 2.81–2.96 Å
S ×4; neighbours 5 La at 2.91–3.02 Å
S ×4; neighbours 1 Bi at 2.79 Å, 4 La at 3.01–3.07 Å
S ×4; neighbours 1 Bi at 2.68 Å, 4 La at 2.93–3.04 Å
S ×4; neighbours 3 Bi at 2.81–3.05 Å, 2 La at 2.87 Å
S ×4; neighbours 5 La at 2.98–3.00 Å
S ×4; neighbours 3 Bi at 2.67–3.05 Å, 2 La at 3.20–3.43 Å
S ×4; neighbours 3 Bi at 2.79–2.87 Å, 2 La at 2.98 Å
S ×4; neighbours 2 Bi at 2.85 Å, 3 La at 2.94–3.08 Å
Volume 364.9 Å³ per formula unit, formation energy -2526 kJ/mol

La8Bi3Sb3
Space group C2 (No. 5), 28 atoms in the conventional cell
Cell: a = 13.685 Å, b = 9.676 Å, c = 9.667 Å, β = 134.90 °
La ×4; neighbours 3 Sb at 3.20–3.47 Å, 3 Bi at 3.25–3.50 Å, 11 La at 3.62–4.72 Å
La ×4; neighbours 3 Sb at 3.19–3.49 Å, 3 Bi at 3.24–3.51 Å, 11 La at 3.72–4.65 Å
La ×4; neighbours 3 Sb at 3.20–3.49 Å, 3 Bi at 3.24–3.48 Å, 11 La at 3.67–4.70 Å
La ×4; neighbours 3 Sb at 3.19–3.47 Å, 3 Bi at 3.25–3.51 Å, 11 La at 3.67–4.72 Å
Bi ×4; neighbours 8 La at 3.24–3.50 Å
Bi ×2; neighbours 8 La at 3.24–3.51 Å
Sb ×2; neighbours 8 La at 3.19–3.47 Å
Sb ×4; neighbours 8 La at 3.19–3.49 Å
Volume 453.3 Å³ per formula unit, formation energy -1627 kJ/mol